Relaxed crystal structures (computed, ±0.7 kcal/mol per atom)

### Nd6N8O33
Space group P1 (No. 1), 47 atoms in the conventional cell
Cell: a = 8.838 Å, b = 8.922 Å, c = 8.982 Å, α = 77.57 °, β = 61.48 °, γ = 77.19 °
Nd ×1 at 0.1856 0.7591 0.2892
Nd ×1 at 0.8185 0.2294 0.7120
Nd ×1 at 0.2710 0.4115 0.5565
Nd ×1 at 0.7288 0.5790 0.4273
Nd ×1 at 0.1837 0.3569 0.2011
Nd ×1 at 0.8251 0.6444 0.8032
N ×1 at 0.3216 0.5297 0.8331
N ×1 at 0.6871 0.4591 0.1557
N ×1 at 0.0339 0.0860 0.1810
N ×1 at 0.9712 0.9106 0.8263
N ×1 at 0.4551 0.8218 0.9235
N ×1 at 0.5434 0.1700 0.0854
N ×1 at 0.5600 0.1717 0.5926
N ×1 at 0.4465 0.8214 0.4030
O ×1 at 0.2839 0.5053 0.3006
O ×1 at 0.7041 0.5000 0.7036
O ×1 at 0.9981 0.2173 0.1163
O ×1 at 0.0030 0.7794 0.8943
O ×1 at 0.6903 0.0813 0.5843
O ×1 at 0.3143 0.9105 0.4157
O ×1 at 0.3657 0.5515 0.9368
O ×1 at 0.6510 0.4343 0.0481
O ×1 at 0.0192 0.6160 0.2203
O ×1 at 0.9847 0.3809 0.7526
O ×1 at 0.8584 0.7558 0.5046
O ×1 at 0.0953 0.2712 0.5122
O ×1 at 0.1481 0.0669 0.2370
O ×1 at 0.8600 0.9287 0.7661
O ×1 at 0.4462 0.1395 0.5672
O ×1 at 0.5607 0.8524 0.4287
O ×1 at 0.1139 0.6643 0.5886
O ×1 at 0.9027 0.3381 0.4235
O ×1 at 0.3866 0.5893 0.6803
O ×1 at 0.6229 0.3986 0.3073
O ×1 at 0.0359 0.0237 0.8126
O ×1 at 0.9690 0.9723 0.1948
O ×1 at 0.9484 0.6064 0.5031
O ×1 at 0.2081 0.4417 0.8811
O ×1 at 0.7945 0.5538 0.1116
O ×1 at 0.5050 0.7668 0.0399
O ×1 at 0.4923 0.2258 0.9701
O ×1 at 0.2998 0.8723 0.9685
O ×1 at 0.6969 0.1127 0.0400
O ×1 at 0.5401 0.3079 0.6317
O ×1 at 0.4684 0.6871 0.3588
O ×1 at 0.5633 0.8180 0.7734
O ×1 at 0.4379 0.1796 0.2362
Volume 601.8 Å³ per formula unit, formation energy -1379 kcal/mol

---

### NdN3O13
Space group P-1 (No. 2), 68 atoms in the conventional cell
Cell: a = 7.517 Å, b = 9.218 Å, c = 14.161 Å, α = 82.91 °, β = 89.85 °, γ = 89.81 °
Nd ×2 at 0.4996 0.7177 0.5325
Nd ×2 at 0.9996 0.2824 0.9676
N ×2 at 0.5459 0.0290 0.6071
N ×2 at 0.0470 0.9707 0.8929
N ×2 at 0.8006 0.5141 0.5746
N ×2 at 0.3008 0.4842 0.9250
N ×2 at 0.2515 0.6624 0.6828
N ×2 at 0.7524 0.3383 0.8174
O ×2 at 0.3971 0.0474 0.5653
O ×2 at 0.8977 0.9530 0.9346
O ×2 at 0.5970 0.9043 0.6376
O ×2 at 0.0981 0.0952 0.8624
O ×2 at 0.6401 0.1387 0.6123
O ×2 at 0.1415 0.8607 0.8877
O ×2 at 0.8046 0.6445 0.5914
O ×2 at 0.3047 0.3538 0.9083
O ×2 at 0.6481 0.4780 0.5383
O ×2 at 0.1483 0.5212 0.9615
O ×2 at 0.9192 0.4280 0.5881
O ×2 at 0.4196 0.5696 0.9113
O ×2 at 0.2147 0.7396 0.6035
O ×2 at 0.7152 0.2615 0.8968
O ×2 at 0.4098 0.6094 0.6884
O ×2 at 0.9106 0.3908 0.8117
O ×2 at 0.1463 0.6410 0.7467
O ×2 at 0.6476 0.3597 0.7535
O ×2 at 0.7647 0.7411 0.7930
O ×2 at 0.2654 0.2597 0.7072
O ×2 at 0.7092 0.6715 0.3696
O ×2 at 0.2093 0.3274 0.1302
O ×2 at 0.5079 0.0146 0.8208
O ×2 at 0.0062 0.9885 0.6790
O ×2 at 0.5113 0.9608 0.9028
O ×2 at 0.0114 0.0425 0.5971
Volume 243.4 Å³ per formula unit, formation energy -284 kcal/mol

---

### Nd2N12O27
Space group P1 (No. 1), 164 atoms in the conventional cell
Cell: a = 13.229 Å, b = 13.231 Å, c = 13.293 Å, α = 89.99 °, β = 89.93 °, γ = 89.76 °
Nd: neighbours 12 O at 2.50–2.69 Å
N: neighbours 1 to 3 O at 1.07–1.28 Å
O: neighbours 1 N at 1.07–1.28 Å, 0 to 2 Nd at 2.50–2.69 Å
Volume 581.7 Å³ per formula unit, formation energy -582 kcal/mol

---

### NdN3O15
Space group P-1 (No. 2), 38 atoms in the conventional cell
Cell: a = 7.012 Å, b = 8.214 Å, c = 10.921 Å, α = 101.43 °, β = 97.01 °, γ = 109.37 °
Nd ×2 at 0.5206 0.9315 0.8023
N ×2 at 0.7755 0.8732 0.0139
N ×2 at 0.6021 0.4455 0.2717
N ×2 at 0.6876 0.1442 0.6384
O ×2 at 0.6329 0.6017 0.2991
O ×2 at 0.1466 0.3763 0.4228
O ×2 at 0.5306 0.3433 0.3437
O ×2 at 0.2073 0.5443 0.1176
O ×2 at 0.9600 0.3266 0.3751
O ×2 at 0.7604 0.2429 0.5745
O ×2 at 0.8404 0.8193 0.0972
O ×2 at 0.6556 0.9656 0.0322
O ×2 at 0.8790 0.1708 0.2956
O ×2 at 0.0783 0.0650 0.5199
O ×2 at 0.1903 0.1517 0.0975
O ×2 at 0.6857 0.3274 0.9123
O ×2 at 0.6367 0.3660 0.1676
O ×2 at 0.4935 0.0812 0.6360
O ×2 at 0.2009 0.9041 0.2849
Volume 284.8 Å³ per formula unit, formation energy -245 kcal/mol

---

### NdNO5
Space group P1 (No. 1), 14 atoms in the conventional cell
Cell: a = 3.942 Å, b = 6.714 Å, c = 7.510 Å, α = 86.94 °, β = 89.68 °, γ = 86.05 °
Nd ×1 at 0.7571 0.5279 0.1909
Nd ×1 at 0.2675 0.4716 0.8100
N ×1 at 0.3447 0.2547 0.4647
N ×1 at 0.8031 0.7447 0.5356
O ×1 at 0.3784 0.0368 0.9686
O ×1 at 0.6450 0.9657 0.0288
O ×1 at 0.2476 0.6162 0.0722
O ×1 at 0.7794 0.3840 0.9285
O ×1 at 0.2645 0.2454 0.3046
O ×1 at 0.7211 0.7559 0.6961
O ×1 at 0.5818 0.3668 0.5001
O ×1 at 0.0593 0.6274 0.4989
O ×1 at 0.1997 0.1685 0.5881
O ×1 at 0.6427 0.8344 0.4128
Volume 99.0 Å³ per formula unit, formation energy -235 kcal/mol

---

### NdWNO3
Space group P1 (No. 1), 12 atoms in the conventional cell
Cell: a = 5.148 Å, b = 5.392 Å, c = 6.602 Å, α = 112.19 °, β = 108.17 °, γ = 92.83 °
Nd ×1 at 0.8783 0.6381 0.2567
Nd ×1 at 0.1252 0.3675 0.7458
W ×1 at 0.3842 0.1307 0.2243
W ×1 at 0.6161 0.8736 0.7876
N ×1 at 0.4584 0.8085 0.0624
N ×1 at 0.3066 0.6511 0.5806
O ×1 at 0.1072 0.2791 0.0759
O ×1 at 0.7934 0.9473 0.6057
O ×1 at 0.5310 0.2205 0.9403
O ×1 at 0.8633 0.6754 0.9054
O ×1 at 0.7218 0.3507 0.4117
O ×1 at 0.2144 0.0577 0.4036
Volume 79.2 Å³ per formula unit, formation energy -338 kcal/mol


Relaxed crystal structures (±0.05 eV/atom)

### NdZrNO2
Space group P2_1/c (No. 14), 20 atoms in the conventional cell
Cell: a = 5.705 Å, b = 5.861 Å, c = 9.837 Å, β = 124.97 °
Nd ×4; neighbours 3 N at 2.35–2.89 Å, 5 O at 2.37–3.03 Å
Zr ×2; neighbours 4 O at 2.12–2.15 Å, 2 N at 2.13 Å
Zr ×2; neighbours 4 O at 2.12 Å, 2 N at 2.14 Å
N ×4; neighbours 2 Zr at 2.13 Å, 3 Nd at 2.35–2.89 Å
O ×4; neighbours 2 Zr at 2.12 Å, 2 Nd at 2.37–2.53 Å
O ×4; neighbours 2 Zr at 2.12–2.15 Å, 3 Nd at 2.40–3.03 Å
Volume 67.4 Å³ per formula unit, formation energy -3.009 eV/atom

### PbNd3N
Space group Pm-3m (No. 221), 5 atoms in the conventional cell
Cell: a = 4.932 Å
Nd ×3; neighbours 2 N at 2.47 Å, 8 Nd at 3.49 Å, 4 Pb at 3.49 Å
Pb ×1; neighbours 12 Nd at 3.49 Å
N ×1; neighbours 6 Nd at 2.47 Å
Volume 120.0 Å³ per formula unit, formation energy -1.079 eV/atom

### Nd3NS3
Space group Pnma (No. 62), 28 atoms in the conventional cell
Cell: a = 11.937 Å, b = 3.998 Å, c = 12.818 Å
Nd ×4; neighbours 1 N at 2.30 Å, 6 S at 2.82–3.08 Å
Nd ×4; neighbours 2 N at 2.35 Å, 6 S at 2.83–3.74 Å
Nd ×4; neighbours 1 N at 2.26 Å, 6 S at 2.81–3.58 Å
S ×4; neighbours 6 Nd at 2.81–3.74 Å
S ×4; neighbours 6 Nd at 2.84–3.16 Å
S ×4; neighbours 6 Nd at 2.82–3.58 Å
N ×4; neighbours 4 Nd at 2.26–2.35 Å
Volume 152.9 Å³ per formula unit, formation energy -2.240 eV/atom